# Relaxed crystal structures (calculated, ±0.03 eV/atom)

Na3SbS3
Space group P2_13 (No. 198), 28 atoms in the conventional cell
Cell: a = 8.602 Å
Na ×4 at 0.9398 0.4398 0.0602; neighbours 6 S at 2.84–3.06 Å
Na ×4 at 0.4311 0.9311 0.5689; neighbours 6 S at 2.85–3.03 Å
Na ×4 at 0.1737 0.6737 0.8263; neighbours 6 S at 3.03–3.10 Å
Sb ×4 at 0.7147 0.2147 0.2853; neighbours 3 S at 2.42 Å
S ×12 at 0.6416 0.4844 0.2498; neighbours 1 Sb at 2.42 Å, 6 Na at 2.84–3.10 Å
Volume 159.1 Å³ per formula unit, formation energy -1.040 eV/atom

Na3SbS4
Space group I-43m (No. 217), 16 atoms in the conventional cell
Cell: a = 7.110 Å
Na ×6 at 0.0000 0.5000 0.0000; neighbours 8 S at 2.92–3.40 Å
Sb ×2 at 0.0000 0.0000 0.0000; neighbours 4 S at 2.33 Å
S ×8 at 0.3106 0.6894 0.3106; neighbours 1 Sb at 2.33 Å, 6 Na at 2.92–3.40 Å
Volume 179.7 Å³ per formula unit, formation energy -0.950 eV/atom

---

# Relaxed crystal structure

### NaSm3SiS7
Space group P6_3 (No. 173), 24 atoms in the conventional cell
Cell: a = 10.082 Å, c = 5.669 Å
Na ×2 at 0.0000 0.0000 0.5178; neighbours 6 S at 2.70 Å
Sm ×6 at 0.7637 0.6388 0.2521; neighbours 8 S at 2.81–3.06 Å
Si ×2 at 0.3333 0.6667 0.1649; neighbours 4 S at 2.09–2.13 Å
S ×6 at 0.8295 0.7402 0.7689; neighbours 2 Na at 2.70 Å, 4 Sm at 2.86–3.06 Å
S ×6 at 0.4098 0.8880 0.0174; neighbours 1 Si at 2.13 Å, 3 Sm at 2.81–2.98 Å
S ×2 at 0.6667 0.3333 0.0342; neighbours 1 Si at 2.09 Å, 3 Sm at 2.99 Å
Volume 249.5 Å³ per formula unit, formation energy -1.893 eV/atom
Same arrangement of atoms: La3AlVS7, CdCe3AlS7, CoLa3SiS7, NaY3SiS7